# Crystal structures of Sn3S7 (calculated, machine-learned potential, ±1.5 kcal/mol)

1) P-1, 354.6 Å³ per formula unit, relative energy 2.0 kcal/mol
   Sn: 5 S at 2.35–3.34 Å
   S: 2 to 3 Sn at 2.35–3.34 Å, 0 to 1 S at 2.06–2.10 Å
2) C2/c, 397.1 Å³ per formula unit, relative energy 0.0 kcal/mol
   Sn: 4 to 6 S at 2.37–3.42 Å
   S: 0 to 1 S at 2.08 Å, 2 to 3 Sn at 2.37–3.42 Å

---

# Crystal structures of Sn3Se (±3 kJ/mol)

A) Fm-3m, 98.2 Å³ per formula unit, energy above the lowest 0.0 kJ/mol; a = 7.325 Å
   Sn (0.250, 0.250, 0.750): 4 Se at 3.17 Å, 4 Sn at 3.17 Å
   Sn (0.000, 0.000, 0.000): 8 Sn at 3.17 Å
   Se (0.000, 0.500, 0.000): 8 Sn at 3.17 Å
B) Pm-3m, 100.9 Å³ per formula unit, energy above the lowest 12.9 kJ/mol; a = 4.655 Å
   Sn (0.500, 0.000, 0.000): 4 Se at 3.29 Å
   Se (0.500, 0.500, 0.500): 12 Sn at 3.29 Å

---

# Crystal structures of Sn4As3 (±5 kJ/mol)

a) Cm, 174.6 Å³ per formula unit, relative energy 44.6 kJ/mol; a = 17.511 Å, b = 4.032 Å, c = 5.023 Å, β = 100.1 °
   Sn (0.202, 0.500, 0.156): 2 As at 2.73 Å, 3 Sn at 2.92–3.16 Å
   Sn (0.290, 0.000, 0.828): 3 As at 2.72–2.77 Å, 3 Sn at 3.08–3.16 Å
   Sn (0.434, 0.000, 0.279): 4 As at 2.84–2.95 Å, 2 Sn at 2.94–3.08 Å
   Sn (0.067, 0.500, 0.725): 4 As at 2.84–3.01 Å, 2 Sn at 2.92–2.94 Å
   As (0.484, 0.500, 0.954): 1 As at 2.48 Å, 4 Sn at 2.84 Å
   As (0.157, 0.000, 0.458): 5 Sn at 2.72–3.01 Å
   As (0.366, 0.500, 0.601): 1 As at 2.48 Å, 4 Sn at 2.77–2.95 Å
b) R-3m, 171.5 Å³ per formula unit, relative energy 0.0 kJ/mol; a = 4.067 Å, c = 35.910 Å
   Sn (0.667, 0.333, 0.969): 3 As at 2.75 Å, 3 Sn at 3.22 Å
   Sn (0.000, 0.000, 0.789): 6 As at 2.84–3.00 Å
   As (0.333, 0.667, 0.737): 6 Sn at 2.75–3.00 Å
   As (0.667, 0.333, 0.833): 6 Sn at 2.84 Å